Relaxed crystal structures (calculated, ±0.07 eV/atom)

U6Co12Ge4C
Space group Im-3m (No. 229), 46 atoms in the conventional cell
Cell: a = 8.679 Å
U ×12 at 0.2795 0.0000 0.0000; neighbours 1 C at 2.43 Å, 8 Co at 2.66–3.09 Å, 4 Ge at 3.08 Å, 6 U at 3.43–4.85 Å
Co ×24 at 0.0000 0.3490 0.3490; neighbours 2 Ge at 2.49 Å, 6 Co at 2.53–2.62 Å, 4 U at 2.66–3.09 Å
Ge ×8 at 0.7500 0.7500 0.7500; neighbours 6 Co at 2.49 Å, 6 U at 3.08 Å
C ×2 at 0.5000 0.5000 0.5000; neighbours 6 U at 2.43 Å
Volume 326.9 Å³ per formula unit, formation energy −0.446 eV/atom

---

CoH33C11P3I
Space group P2_1/c (No. 14), 196 atoms in the conventional cell
Cell: a = 8.622 Å, b = 15.375 Å, c = 13.575 Å, β = 90.31 °
Co ×4 at 0.2657 0.5484 0.7917; neighbours 2 C at 2.01–2.02 Å, 3 P at 2.22–2.24 Å, 1 I at 2.73 Å
P ×4 at 0.2953 0.6487 0.9087; neighbours 3 C at 1.82 Å, 1 Co at 2.23 Å
P ×4 at 0.0221 0.5850 0.7504; neighbours 3 C at 1.83 Å, 1 Co at 2.24 Å
P ×4 at 0.2944 0.4531 0.6705; neighbours 3 C at 1.82 Å, 1 Co at 2.22 Å
H ×4 at 0.0814 0.4967 0.9319; neighbours 1 C at 1.09 Å
H ×4 at 0.0988 0.4139 0.8428; neighbours 1 C at 1.09 Å
H ×4 at 0.2495 0.4314 0.9287; neighbours 1 C at 1.09 Å
H ×4 at 0.4664 0.4251 0.8344; neighbours 1 C at 1.09 Å
H ×4 at 0.5660 0.5245 0.8118; neighbours 1 C at 1.09 Å
H ×4 at 0.4705 0.5051 0.9252; neighbours 1 C at 1.09 Å
H ×4 at 0.2515 0.6755 0.0814; neighbours 1 C at 1.09 Å
H ×4 at 0.0938 0.6169 0.0279; neighbours 1 C at 1.09 Å
H ×4 at 0.2699 0.5625 0.0566; neighbours 1 C at 1.09 Å
H ×4 at 0.2657 0.7843 0.8212; neighbours 1 C at 1.09 Å
H ×4 at 0.0923 0.7586 0.8838; neighbours 1 C at 1.09 Å
H ×4 at 0.2532 0.7994 0.9512; neighbours 1 C at 1.09 Å
H ×4 at 0.5599 0.6232 0.9661; neighbours 1 C at 1.09 Å
H ×4 at 0.5493 0.7039 0.8729; neighbours 1 C at 1.09 Å
H ×4 at 0.4924 0.7289 0.9962; neighbours 1 C at 1.09 Å
H ×4 at 0.0412 0.7293 0.6807; neighbours 1 C at 1.09 Å
H ×4 at 0.0429 0.6495 0.5882; neighbours 1 C at 1.09 Å
H ×4 at 0.8634 0.6782 0.6452; neighbours 1 C at 1.09 Å
H ×4 at 0.7783 0.6364 0.8152; neighbours 1 C at 1.09 Å
H ×4 at 0.8748 0.5681 0.9006; neighbours 1 C at 1.09 Å
H ×4 at 0.9330 0.6773 0.8880; neighbours 1 C at 1.08 Å
H ×4 at 0.9372 0.4636 0.6427; neighbours 1 C at 1.09 Å
H ×4 at 0.8800 0.4503 0.7666; neighbours 1 C at 1.09 Å
H ×4 at 0.7805 0.5249 0.6900; neighbours 1 C at 1.09 Å
H ×4 at 0.4896 0.3855 0.5694; neighbours 1 C at 1.09 Å
H ×4 at 0.5537 0.4863 0.6192; neighbours 1 C at 1.09 Å
H ×4 at 0.5516 0.3919 0.6944; neighbours 1 C at 1.09 Å
H ×4 at 0.2723 0.3142 0.7531; neighbours 1 C at 1.09 Å
H ×4 at 0.0922 0.3457 0.7009; neighbours 1 C at 1.09 Å
H ×4 at 0.2416 0.3043 0.6242; neighbours 1 C at 1.09 Å
H ×4 at 0.0958 0.4931 0.5488; neighbours 1 C at 1.09 Å
H ×4 at 0.2794 0.5375 0.5219; neighbours 1 C at 1.09 Å
H ×4 at 0.2420 0.4258 0.4974; neighbours 1 C at 1.09 Å
C ×4 at 0.1626 0.4639 0.8830; neighbours 3 H at 1.09 Å, 1 Co at 2.01 Å
C ×4 at 0.4636 0.4955 0.8456; neighbours 3 H at 1.09 Å, 1 Co at 2.02 Å
C ×4 at 0.2196 0.6235 0.0305; neighbours 3 H at 1.09 Å, 1 P at 1.82 Å
C ×4 at 0.2180 0.7584 0.8893; neighbours 3 H at 1.09 Å, 1 P at 1.83 Å
C ×4 at 0.4945 0.6788 0.9392; neighbours 3 H at 1.09 Å, 1 P at 1.82 Å
C ×4 at 0.9877 0.6685 0.6570; neighbours 3 H at 1.09 Å, 1 P at 1.83 Å
C ×4 at 0.8907 0.6209 0.8480; neighbours 3 H at 1.08 Å, 1 P at 1.83 Å
C ×4 at 0.8941 0.4974 0.7073; neighbours 3 H at 1.09 Å, 1 P at 1.84 Å
C ×4 at 0.4921 0.4262 0.6352; neighbours 3 H at 1.09 Å, 1 P at 1.82 Å
C ×4 at 0.2169 0.3439 0.6889; neighbours 3 H at 1.09 Å, 1 P at 1.82 Å
C ×4 at 0.2194 0.4796 0.5479; neighbours 3 H at 1.09 Å, 1 P at 1.83 Å
I ×4 at 0.4179 0.6626 0.6720; neighbours 1 Co at 2.73 Å
Volume 449.9 Å³ per formula unit, formation energy −0.195 eV/atom

---

K2CoH8C2O10
Space group P2_1/c (No. 14), 46 atoms in the conventional cell
Cell: a = 6.780 Å, b = 6.134 Å, c = 12.229 Å, β = 113.83 °
K ×4 at 0.7720 0.6480 0.6839; neighbours 9 O at 2.66–3.46 Å
Co ×2 at 0.0000 0.0000 0.5000; neighbours 6 O at 2.07–2.12 Å
H ×4 at 0.6952 0.6785 0.4229; neighbours 1 O at 0.99 Å
H ×4 at 0.5723 0.8982 0.3920; neighbours 1 O at 0.98 Å
H ×4 at 0.2117 0.6958 0.4820; neighbours 1 O at 1.00 Å
H ×4 at 0.1950 0.8338 0.3665; neighbours 1 O at 0.99 Å
C ×4 at 0.2600 0.6525 0.6813; neighbours 3 O at 1.28 Å
O ×4 at 0.2951 0.1685 0.5503; neighbours 2 H at 0.98 Å, 1 Co at 2.11 Å, 2 K at 2.94–3.46 Å
O ×4 at 0.3418 0.5868 0.6086; neighbours 1 C at 1.29 Å, 1 K at 2.71 Å
O ×4 at 0.1097 0.7311 0.9078; neighbours 2 H at 0.99 Å, 1 Co at 2.12 Å, 2 K at 2.82–3.03 Å
O ×4 at 0.3141 0.9398 0.2834; neighbours 1 C at 1.28 Å, 2 K at 2.66–3.42 Å
O ×4 at 0.1226 0.8100 0.6524; neighbours 1 C at 1.29 Å, 1 Co at 2.07 Å, 2 K at 2.74–2.77 Å
Volume 232.6 Å³ per formula unit, formation energy −1.450 eV/atom

---

K2CoH12C4O14
Space group P2_1/c (No. 14), 66 atoms in the conventional cell
Cell: a = 8.681 Å, b = 6.660 Å, c = 13.251 Å, β = 118.79 °
K ×4 at 0.1789 0.6582 0.6206; neighbours 9 O at 2.72–3.51 Å
Co ×2 at 0.5000 0.0000 0.5000; neighbours 6 O at 2.06–2.11 Å
H ×4 at 0.5546 0.5766 0.6563; neighbours 1 O at 0.97 Å
H ×4 at 0.5587 0.5105 0.7697; neighbours 1 O at 0.97 Å
H ×4 at 0.9109 0.9999 0.2364; neighbours 1 O at 0.97 Å
H ×4 at 0.9249 0.9161 0.3510; neighbours 1 O at 0.98 Å
H ×4 at 0.7205 0.2884 0.6169; neighbours 1 O at 0.97 Å
H ×4 at 0.8241 0.0888 0.6485; neighbours 1 O at 0.99 Å
C ×4 at 0.2695 0.3286 0.4566; neighbours 2 O at 1.25 Å, 1 C at 1.55 Å
C ×4 at 0.2439 0.1924 0.5424; neighbours 2 O at 1.24–1.27 Å, 1 C at 1.55 Å
O ×4 at 0.3809 0.2689 0.4279; neighbours 1 C at 1.26 Å, 1 Co at 2.06 Å
O ×4 at 0.3357 0.0337 0.5735; neighbours 1 C at 1.27 Å, 1 Co at 2.09 Å, 1 K at 3.05 Å
O ×4 at 0.1787 0.4838 0.4205; neighbours 1 C at 1.25 Å, 2 K at 2.89–3.03 Å
O ×4 at 0.1352 0.2455 0.5726; neighbours 1 C at 1.24 Å, 2 K at 2.77–2.81 Å
O ×4 at 0.4980 0.4886 0.6872; neighbours 2 H at 0.97 Å, 2 K at 2.72–3.51 Å
O ×4 at 0.9764 0.0132 0.3198; neighbours 2 H at 0.97 Å, 1 K at 2.87 Å
O ×4 at 0.7132 0.1495 0.6368; neighbours 2 H at 0.97 Å, 1 Co at 2.11 Å, 1 K at 2.88 Å
Volume 335.7 Å³ per formula unit, formation energy −1.323 eV/atom

---

KCoH3C3O6
Space group C2/c (No. 15), 56 atoms in the conventional cell
Cell: a = 10.675 Å, b = 8.969 Å, c = 6.751 Å, β = 94.29 °
K ×4 at 0.5000 0.3990 0.7500; neighbours 8 O at 2.72–2.82 Å
Co ×4 at 0.7500 0.7500 0.0000; neighbours 6 O at 2.09 Å
H ×8 at 0.3798 0.0524 0.5143; neighbours 1 C at 1.10 Å
H ×4 at 0.5000 0.1235 0.2500; neighbours 1 C at 1.10 Å
C ×4 at 0.5000 0.2461 0.2500; neighbours 1 H at 1.10 Å, 2 O at 1.25 Å
C ×8 at 0.3202 0.0566 0.6402; neighbours 1 H at 1.10 Å, 2 O at 1.25 Å
O ×8 at 0.4296 0.3116 0.1209; neighbours 1 C at 1.25 Å, 1 Co at 2.10 Å, 2 K at 2.78–2.82 Å
O ×8 at 0.3352 0.1674 0.7526; neighbours 1 C at 1.25 Å, 1 Co at 2.10 Å, 1 K at 2.72 Å
O ×8 at 0.2460 0.0500 0.1592; neighbours 1 C at 1.26 Å, 1 Co at 2.09 Å, 1 K at 2.78 Å
Volume 161.1 Å³ per formula unit, formation energy −1.216 eV/atom

---

KCoH3C3O6
Space group P6_322 (No. 182), 28 atoms in the conventional cell
Cell: a = 6.958 Å, c = 8.491 Å
K ×2 at 0.0000 0.0000 0.2500; neighbours 6 O at 2.79 Å
Co ×2 at 0.6667 0.3333 0.2500; neighbours 6 O at 2.11 Å
H ×6 at 0.5942 0.5942 0.5000; neighbours 1 C at 1.09 Å
C ×6 at 0.4372 0.4372 0.5000; neighbours 1 H at 1.09 Å, 2 O at 1.26 Å
O ×12 at 0.4029 0.3024 0.3902; neighbours 1 C at 1.26 Å, 1 Co at 2.11 Å, 1 K at 2.79 Å
Volume 178.0 Å³ per formula unit, formation energy −1.216 eV/atom